## Relaxed crystal structures (computed, ±3 kJ/mol per atom)

Ba3V2P3O15
Space group P2_12_12_1 (No. 19), 92 atoms in the conventional cell
Cell: a = 5.123 Å, b = 12.364 Å, c = 20.624 Å
Ba ×4; neighbours 11 O at 2.60–3.20 Å
Ba ×4; neighbours 10 O at 2.62–3.52 Å
Ba ×4; neighbours 12 O at 2.77–3.50 Å
V ×4; neighbours 5 O at 1.63–2.03 Å
V ×4; neighbours 6 O at 1.60–2.21 Å
P ×4; neighbours 4 O at 1.50–1.57 Å
P ×4; neighbours 4 O at 1.50–1.58 Å
P ×4; neighbours 4 O at 1.52–1.54 Å
O ×4; neighbours 1 P at 1.55 Å, 1 V at 2.00 Å, 2 Ba at 2.93–3.04 Å
O ×4; neighbours 1 P at 1.50 Å, 2 Ba at 2.62–2.80 Å
O ×4; neighbours 1 P at 1.52 Å, 3 Ba at 2.73–3.24 Å
O ×4; neighbours 1 P at 1.57 Å, 1 V at 1.99 Å, 2 Ba at 2.77–2.83 Å
O ×4; neighbours 1 P at 1.57 Å, 1 V at 1.96 Å, 2 Ba at 2.93–2.98 Å
O ×4; neighbours 2 V at 1.64–2.21 Å, 2 Ba at 2.81–3.50 Å
O ×4; neighbours 1 P at 1.54 Å, 1 V at 2.03 Å, 1 Ba at 2.80 Å
O ×4; neighbours 1 V at 1.63 Å, 3 Ba at 3.07–3.52 Å
O ×4; neighbours 1 P at 1.54 Å, 1 V at 2.02 Å, 2 Ba at 2.80–3.06 Å
O ×4; neighbours 1 V at 1.60 Å, 2 Ba at 2.93–3.08 Å
O ×4; neighbours 1 P at 1.52 Å, 3 Ba at 2.78–2.86 Å
O ×4; neighbours 1 P at 1.58 Å, 1 V at 1.96 Å, 2 Ba at 2.85 Å
O ×4; neighbours 1 P at 1.50 Å, 2 Ba at 2.60–2.64 Å
O ×4; neighbours 1 P at 1.51 Å, 3 Ba at 2.81–2.97 Å
O ×4; neighbours 1 P at 1.53 Å, 1 V at 2.02 Å, 2 Ba at 2.90–3.20 Å
Volume 326.6 Å³ per formula unit, formation energy -6584 kJ/mol

BaV2P4O17
Space group P2_1 (No. 4), 48 atoms in the conventional cell
Cell: a = 9.271 Å, b = 7.704 Å, c = 9.453 Å, β = 118.82 °
Ba ×2; neighbours 12 O at 2.58–3.38 Å
V ×2; neighbours 6 O at 1.77–1.95 Å
V ×2; neighbours 6 O at 1.78–1.97 Å
P ×2; neighbours 4 O at 1.47–1.57 Å
P ×2; neighbours 4 O at 1.48–1.57 Å
P ×2; neighbours 4 O at 1.46–1.60 Å
P ×2; neighbours 4 O at 1.46–1.58 Å
O ×2; neighbours 1 P at 1.57 Å, 1 V at 1.87 Å, 1 Ba at 3.24 Å
O ×2; neighbours 1 P at 1.57 Å, 1 V at 1.83 Å, 1 Ba at 3.11 Å
O ×2; neighbours 1 P at 1.47 Å, 1 Ba at 2.78 Å
O ×2; neighbours 1 P at 1.54 Å, 1 V at 1.91 Å, 1 Ba at 2.90 Å
O ×2; neighbours 1 P at 1.57 Å, 1 V at 1.87 Å, 1 Ba at 3.38 Å
O ×2; neighbours 1 P at 1.48 Å, 1 Ba at 2.62 Å
O ×2; neighbours 1 P at 1.56 Å, 1 V at 1.94 Å, 1 Ba at 2.91 Å
O ×2; neighbours 1 P at 1.56 Å, 1 V at 1.97 Å, 1 Ba at 2.84 Å
O ×2; neighbours 1 P at 1.56 Å, 1 V at 1.85 Å, 1 Ba at 3.00 Å
O ×2; neighbours 1 P at 1.46 Å, 1 Ba at 2.58 Å
O ×2; neighbours 1 P at 1.54 Å, 1 V at 1.95 Å, 1 Ba at 2.95 Å
O ×2; neighbours 1 P at 1.58 Å, 1 V at 1.77 Å
O ×2; neighbours 1 P at 1.58 Å, 1 V at 1.79 Å
O ×2; neighbours 1 P at 1.46 Å
O ×2; neighbours 1 P at 1.54 Å, 1 V at 1.88 Å
O ×2; neighbours 1 P at 1.60 Å, 1 V at 1.78 Å
O ×2; neighbours 1 Ba at 3.04 Å
Volume 295.8 Å³ per formula unit, formation energy -5142 kJ/mol